## Lowest-energy products of mixtures of solids, 0 K (calculated, from a machine-learned potential)

2 CrBr3 + 3 Ca → 2 Cr + 3 CaBr2   -12.85 ± 0.2 eV
OsSe2 + Dy2Se3: no products of lower energy found
2 SbCl3 + 3 Mn → 2 Sb + 3 MnCl2   -7.26 ± 0.2 eV
TmCl3 + Pt: no products of lower energy found


ErI3 + CaI2: no products of lower energy found
CaTe + La2Te3: no products of lower energy found
Ir2S3 + 3 Sr -> 2 Ir + 3 SrS   -1221 ± 30 kJ/mol
5 Ce2Te3 + 2 OsTe2 -> 2 Os + Ce10Te19   -114 ± 110 kJ/mol
Sc2Te3 + MgTe: no products of lower energy found
Bi2S3 + 2 Lu -> 2 Bi + Lu2S3   -984 ± 20 kJ/mol
UF6 + XeF6: no products of lower energy found
4 CuS + 2 Er2S3 -> CuS2 + ErS2 + 3 CuErS2   -13 ± 40 kJ/mol


3 TaF5 + 5 Ti ⟶ 3 Ta + 5 TiF3   −12.02 ± 0.5 eV
PuSe2 + 4 K ⟶ Pu + 2 K2Se   −2.62 ± 0.3 eV
MnS + 2 Yb2S3 ⟶ Yb4MnS7   −0.26 ± 0.3 eV


HfF4 + GeF4: no products of lower energy found
Sb2Te3 + 6 Cs = 2 Sb + 3 Cs2Te   -1008 ± 40 kJ/mol
Li2Se + ZrSe2: no products of lower energy found
3 PBr5 + 5 Cr = 3 P + 5 CrBr3   -1366 ± 40 kJ/mol
LiI + Pt: no products of lower energy found
MnI2 + TiI4: no products of lower energy found